## Numbers of Br neighbours of Nb, 27 sites with Br alone (computed, from a machine-learned potential)

{"neighbours": "5", "share": "63%"}
{"neighbours": "6", "share": "37%"}

---

## Relaxed crystal structure (±3 kJ/mol per atom)

### NbSe2Br2
Space group C2/m (No. 12), 20 atoms in the conventional cell
Cell: a = 6.617 Å, b = 11.622 Å, c = 7.017 Å, β = 111.60 °
Nb ×4 at 0.5000 0.6268 0.0000; neighbours 4 Se at 2.61–2.62 Å, 4 Br at 2.74 Å
Se ×4 at 0.6439 0.5000 0.3326; neighbours 1 Se at 2.28 Å, 2 Nb at 2.62 Å
Se ×4 at 0.3493 0.0000 0.1342; neighbours 1 Se at 2.28 Å, 2 Nb at 2.61 Å
Br ×8 at 0.2225 0.7920 0.7667; neighbours 2 Nb at 2.74 Å
Volume 125.4 Å³ per formula unit, formation energy -429 kJ/mol

---

## Crystal structures of NbBr5 (±0.9 kcal/mol)

A) Pnma, 178.8 Å³ per formula unit, relative energy 0.0 kcal/mol
   Nb: 6 Br at 2.41–2.71 Å
   Br: 1 Nb at 2.41 Å
   Br: 2 Nb at 2.71 Å
   Br: 2 Nb at 2.70 Å
   Br: 1 Nb at 2.46 Å
   Br: 1 Nb at 2.46 Å
   Br: 1 Nb at 2.41 Å
B) P-1, 178.7 Å³ per formula unit, relative energy 0.1 kcal/mol
   Nb: 6 Br at 2.41–2.72 Å
   Br: 1 Nb at 2.46 Å
   Br: 2 Nb at 2.71 Å
   Br: 1 Nb at 2.41 Å
   Br: 1 Nb at 2.45 Å
   Br: 1 Nb at 2.41 Å
C) P-1, 179.2 Å³ per formula unit, relative energy 0.1 kcal/mol
   Nb: 6 Br at 2.41–2.71 Å
   Br: 1 Nb at 2.45 Å
   Br: 2 Nb at 2.71 Å
   Br: 1 Nb at 2.41 Å
   Br: 1 Nb at 2.47 Å
   Br: 1 Nb at 2.41 Å

---

## Median bond lengths in relaxed crystals

bond,neighbours,"average length, median (Å)","average length, middle 80% (Å)",crystals,example
Nb–Br,5,2.72,2.67–2.73,13,NbBr6O2
Nb–Br,6,2.56,2.54–2.66,7,NbBr4

---

## Nb bromides (±0.03 eV per atom of the compound)

{"compound": "Nb3Br8", "Br per Nb": "2.67", "formation energy per Nb (eV)": "-3.98", "formation energy per Br (eV)": "-1.49"}
{"compound": "NbBr4", "Br per Nb": "4.00", "formation energy per Nb (eV)": "-4.99", "formation energy per Br (eV)": "-1.25"}
{"compound": "NbBr5", "Br per Nb": "5.00", "formation energy per Nb (eV)": "-5.55", "formation energy per Br (eV)": "-1.11"}

Nb3Br8 + 2 Br2 -> 3 NbBr4: -3.05 ± 0.3 eV, or -0.76 per Br
2 NbBr4 + Br2 -> 2 NbBr5: -1.11 ± 0.2 eV, or -0.55 per Br

---

## Crystal structures of CuLaNb2BrO7 (±8 kJ/mol)

A) P4/mmm, 175.6 Å³ per formula unit, energy above the lowest 10.5 kJ/mol
   La: 12 O at 2.64–2.74 Å
   Nb: 6 O at 1.77–2.22 Å
   Cu: 2 O at 1.85 Å, 4 Br at 2.74 Å
   Br: 4 Cu at 2.74 Å
   O: 1 to 2 Nb at 1.77–2.22 Å, 0 to 4 La at 2.64–2.74 Å, 0 to 1 Cu at 1.85 Å

B) Cmmm, 175.5 Å³ per formula unit, energy above the lowest 7.4 kJ/mol
   La: 12 O at 2.51–2.98 Å
   Nb: 6 O at 1.77–2.24 Å
   Cu: 2 O at 1.85 Å, 4 Br at 2.67–2.83 Å
   Br: 4 Cu at 2.67–2.83 Å
   O: 1 to 2 Nb at 1.77–2.24 Å, 0 to 4 La at 2.51–2.98 Å, 0 to 1 Cu at 1.85 Å

C) Pbam, 176.5 Å³ per formula unit, energy above the lowest 0.0 kJ/mol
   La: 12 O at 2.51–3.00 Å
   Nb: 6 O at 1.77–2.23 Å
   Cu: 2 O at 1.86 Å, 4 Br at 2.50–3.04 Å
   Br: 4 Cu at 2.50–3.04 Å
   O: 1 to 2 Nb at 1.77–2.23 Å, 0 to 4 La at 2.51–3.00 Å, 0 to 1 Cu at 1.86 Å

---

## Mixtures of solids and their lowest-energy products at 0 K

3 NbBr5 + Tc → 3 NbBr4 + TcBr3   -0.07 ± 0.4 eV
Dy2Se3 + ThSe2: no products of lower energy found

---

## Crystal structures of Nb3Se10Br3 (±2 kcal/mol)

A) P2_1/m, 418.3 Å³ per formula unit, relative energy 0.0 kcal/mol; a = 7.305 Å, b = 19.186 Å, c = 11.991 Å, β = 95.4 °
   Nb: 6 to 8 Se at 2.56–2.72 Å, 0 to 2 Br at 2.67–2.70 Å
   Se: 1 Se at 2.31–2.36 Å, 2 Nb at 2.56–2.72 Å
   Br: 1 to 2 Nb at 2.67–2.70 Å

B) P2_1/c, 422.4 Å³ per formula unit, relative energy 0.0 kcal/mol; a = 19.280 Å, b = 13.055 Å, c = 13.426 Å, β = 90.1 °
   Nb: 6 to 8 Se at 2.54–2.71 Å, 0 to 2 Br at 2.67–2.72 Å
   Se: 1 Se at 2.31–2.35 Å, 2 Nb at 2.54–2.71 Å
   Br: 1 to 2 Nb at 2.67–2.72 Å

---

## Mixtures of solids and their lowest-energy products at 0 K

NbBr5 + YbBr3: no products of lower energy found
PbBr2 + LuBr3: no products of lower energy found
2 ErI3 + 3 CsI → Cs3Er2I9   -31 ± 2 kcal/mol
PuTe2 + PdTe2: no products of lower energy found

---

NbBr5 + PaBr5: no products of lower energy found

CrO3 + 2 Nd ⟶ Cr + Nd2O3
Formation energies (kcal/mol): CrO3 -140; Nd 0; Cr 0; Nd2O3 -432.
ΔE = 1×(0) + 1×(-432) − 1×(-140) − 2×(0) = -292 ± 3 kcal/mol

NaBr + K ⟶ Na + KBr
Formation energies (kcal/mol): NaBr -84.9; K 0.0; Na 0.0; KBr -92.5.
ΔE = 1×(0.0) + 1×(-92.5) − 1×(-84.9) − 1×(0.0) ≈ -8 ± 1.4 kcal/mol

SiBr4 + Au: no products of lower energy found

EuBr2 + Ir: no products of lower energy found

SrSe + Tb: no products of lower energy found